## Relaxed crystal structures (calculated, ±0.03 eV per atom)

Li7Co3Mn2O12
Space group P2/m (No. 10), 24 atoms in the conventional cell
Cell: a = 7.954 Å, b = 2.831 Å, c = 9.521 Å, β = 113.70 °
Li ×2 at 0.1518 0.0000 0.3064; neighbours 6 O at 1.85–2.35 Å
Li ×2 at 0.7141 0.5000 0.8627; neighbours 6 O at 1.88–2.37 Å
Li ×1 at 0.5000 0.0000 0.0000; neighbours 6 O at 1.95–2.14 Å
Li ×1 at 0.0000 0.5000 0.5000; neighbours 6 O at 2.08 Å
Li ×1 at 0.0000 0.0000 0.0000; neighbours 6 O at 2.05 Å
Mn ×2 at 0.3387 0.0000 0.6701; neighbours 6 O at 1.87–1.92 Å
Co ×2 at 0.8352 0.5000 0.1655; neighbours 6 O at 1.84–2.04 Å
Co ×1 at 0.5000 0.5000 0.5000; neighbours 6 O at 1.91 Å
O ×2 at 0.2704 0.5000 0.5208; neighbours 1 Co at 1.91 Å, 2 Mn at 1.92 Å, 3 Li at 2.08–2.35 Å
O ×2 at 0.7545 0.0000 0.0222; neighbours 2 Co at 1.89 Å, 4 Li at 1.95–2.05 Å
O ×2 at 0.4330 0.0000 0.3523; neighbours 1 Mn at 1.91 Å, 2 Co at 1.91 Å, 3 Li at 2.10–2.37 Å
O ×2 at 0.9312 0.5000 0.8294; neighbours 1 Co at 1.84 Å, 5 Li at 1.85–2.06 Å
O ×2 at 0.5892 0.5000 0.1848; neighbours 2 Mn at 1.90 Å, 1 Co at 2.04 Å, 3 Li at 2.14–2.27 Å
O ×2 at 0.1059 0.0000 0.6756; neighbours 1 Mn at 1.87 Å, 2 Co at 1.99 Å, 3 Li at 2.09–2.12 Å
Volume 196.3 Å³ per formula unit, formation energy -45.29 eV per formula unit

---

Li9Co5Mn2O16
Space group C2/m (No. 12), 64 atoms in the conventional cell
Cell: a = 9.919 Å, b = 5.612 Å, c = 9.702 Å, β = 109.21 °
Li ×4 at 0.7500 0.2500 0.0000; neighbours 6 O at 2.07–2.10 Å
Li ×4 at 0.7545 0.0000 0.7584; neighbours 6 O at 1.95–2.14 Å
Li ×4 at 0.7500 0.7500 0.5000; neighbours 6 O at 2.06–2.08 Å
Li ×4 at 0.7627 0.5000 0.7656; neighbours 6 O at 1.99–2.22 Å
Li ×2 at 0.0000 0.5000 0.0000; neighbours 6 O at 2.00–2.02 Å
Mn ×2 at 0.5000 0.5000 0.0000; neighbours 6 O at 1.90–1.92 Å
Mn ×2 at 0.5000 0.0000 0.5000; neighbours 6 O at 1.90 Å
Co ×8 at 0.5013 0.2486 0.7521; neighbours 6 O at 1.88–1.95 Å
Co ×2 at 0.5000 0.5000 0.5000; neighbours 6 O at 1.90 Å
O ×4 at 0.8891 0.0000 0.1290; neighbours 2 Co at 1.92 Å, 1 Mn at 1.92 Å, 3 Li at 2.07 Å
O ×8 at 0.8873 0.7627 0.8752; neighbours 1 Mn at 1.90 Å, 1 Co at 1.90 Å, 4 Li at 1.95–2.10 Å
O ×4 at 0.8906 0.5000 0.6290; neighbours 1 Mn at 1.91 Å, 2 Co at 1.93 Å, 3 Li at 2.08–2.11 Å
O ×4 at 0.8857 0.5000 0.1382; neighbours 2 Co at 1.88 Å, 4 Li at 1.97–2.10 Å
O ×4 at 0.8912 0.0000 0.6287; neighbours 3 Co at 1.90–1.94 Å, 3 Li at 2.08–2.13 Å
O ×8 at 0.8898 0.7486 0.3825; neighbours 1 Mn at 1.90 Å, 2 Co at 1.91–1.95 Å, 3 Li at 2.06–2.22 Å
Volume 255.0 Å³ per formula unit, formation energy -60.83 eV per formula unit

---

Li7CoMn4O12
Space group P1 (No. 1), 24 atoms in the conventional cell
Cell: a = 4.917 Å, b = 4.980 Å, c = 8.652 Å, α = 91.14 °, β = 91.57 °, γ = 108.02 °
Li ×1 at 0.9956 0.4967 0.1656; neighbours 6 O at 1.98–2.17 Å
Li ×1 at 0.5052 0.5034 0.3275; neighbours 6 O at 2.03–2.13 Å
Li ×1 at 0.0159 0.5095 0.4925; neighbours 6 O at 2.00–2.13 Å
Li ×1 at 0.5214 0.5118 0.6521; neighbours 6 O at 2.05–2.46 Å
Li ×1 at 0.9767 0.4840 0.8464; neighbours 6 O at 1.96–2.46 Å
Li ×1 at 0.4815 0.4933 0.0089; neighbours 6 O at 2.08–2.16 Å
Li ×1 at 0.4942 0.9938 0.1709; neighbours 6 O at 2.02–2.08 Å
Mn ×1 at 0.9873 0.9794 0.0080; neighbours 6 O at 1.84–2.00 Å, 2 Mn at 2.79–2.81 Å
Mn ×1 at 0.0090 0.0079 0.3302; neighbours 6 O at 1.88–1.97 Å, 1 Mn at 2.79 Å
Mn ×1 at 0.0070 0.0123 0.6637; neighbours 6 O at 1.90–2.23 Å
Mn ×1 at 0.4948 0.9911 0.8397; neighbours 6 O at 1.87–2.22 Å, 1 Mn at 2.81 Å
Co ×1 at 0.5136 0.0147 0.4937; neighbours 6 O at 1.90–1.99 Å
O ×1 at 0.2112 0.2193 0.1676; neighbours 2 Mn at 1.89 Å, 4 Li at 1.98–2.14 Å
O ×1 at 0.7570 0.2269 0.3424; neighbours 1 Mn at 1.89 Å, 1 Co at 1.90 Å, 4 Li at 2.00–2.17 Å
O ×1 at 0.2670 0.2435 0.4846; neighbours 1 Co at 1.90 Å, 2 Mn at 1.92–2.15 Å, 3 Li at 2.03–2.07 Å
O ×1 at 0.7625 0.2418 0.6581; neighbours 2 Mn at 1.90–2.22 Å, 1 Co at 1.95 Å, 3 Li at 2.05–2.13 Å
O ×1 at 0.2236 0.2099 0.8451; neighbours 3 Mn at 1.94–2.00 Å, 3 Li at 2.08–2.46 Å
O ×1 at 0.7396 0.2129 0.9951; neighbours 2 Mn at 1.87–1.93 Å, 4 Li at 2.00–2.16 Å
O ×1 at 0.7768 0.7709 0.1690; neighbours 2 Mn at 1.89–1.91 Å, 4 Li at 1.98–2.12 Å
O ×1 at 0.2543 0.7830 0.3422; neighbours 1 Mn at 1.88 Å, 1 Co at 1.90 Å, 4 Li at 2.02–2.16 Å
O ×1 at 0.7730 0.7918 0.4934; neighbours 1 Co at 1.93 Å, 2 Mn at 1.94–1.97 Å, 3 Li at 2.11 Å
O ×1 at 0.2752 0.7962 0.6580; neighbours 2 Mn at 1.94 Å, 1 Co at 1.99 Å, 3 Li at 2.10–2.46 Å
O ×1 at 0.7396 0.7556 0.8445; neighbours 3 Mn at 1.92–2.23 Å, 3 Li at 2.04–2.12 Å
O ×1 at 0.2179 0.7504 0.0008; neighbours 2 Mn at 1.84–2.10 Å, 4 Li at 1.96–2.09 Å
Volume 201.3 Å³ per formula unit, formation energy -50.49 eV per formula unit

---

Li4Co2MnO7
Space group P1 (No. 1), 28 atoms in the conventional cell
Cell: a = 2.837 Å, b = 4.965 Å, c = 16.300 Å, α = 88.01 °, β = 85.94 °, γ = 89.63 °
Li ×1 at 0.8984 0.6390 0.1483; neighbours 6 O at 2.01–2.13 Å
Li ×1 at 0.3287 0.7650 0.3009; neighbours 6 O at 1.87–2.33 Å
Li ×1 at 0.7785 0.9197 0.4278; neighbours 6 O at 2.10–2.26 Å
Li ×1 at 0.2355 0.0787 0.5670; neighbours 6 O at 1.94–2.24 Å
Li ×1 at 0.6618 0.2138 0.7075; neighbours 6 O at 2.02–2.18 Å
Li ×1 at 0.1024 0.3627 0.8503; neighbours 6 O at 2.05–2.12 Å
Li ×1 at 0.5238 0.5066 0.9930; neighbours 6 O at 2.02–2.32 Å
Li ×1 at 0.2731 0.4310 0.4282; neighbours 6 O at 1.99–2.10 Å
Mn ×1 at 0.0060 0.0015 0.9969; neighbours 6 O at 1.88–2.16 Å
Mn ×1 at 0.3979 0.1406 0.1462; neighbours 6 O at 1.85–1.97 Å
Co ×1 at 0.8373 0.2835 0.2918; neighbours 6 O at 1.82–2.04 Å
Co ×1 at 0.7133 0.5694 0.5693; neighbours 6 O at 1.77–1.97 Å
Co ×1 at 0.1560 0.7164 0.7134; neighbours 6 O at 1.89–1.93 Å
Co ×1 at 0.5993 0.8626 0.8538; neighbours 6 O at 1.90–1.96 Å
O ×1 at 0.4131 0.8386 0.0728; neighbours 3 Mn at 1.91–2.16 Å, 3 Li at 2.08–2.14 Å
O ×1 at 0.8734 0.9861 0.2084; neighbours 2 Mn at 1.89 Å, 3 Li at 2.01–2.33 Å, 1 Co at 2.04 Å
O ×1 at 0.3151 0.1205 0.3505; neighbours 2 Co at 1.88 Å, 4 Li at 1.97–2.14 Å
O ×1 at 0.7541 0.2772 0.5102; neighbours 1 Co at 1.77 Å, 5 Li at 1.94–2.26 Å
O ×1 at 0.1839 0.4271 0.6409; neighbours 3 Co at 1.89–1.96 Å, 3 Li at 2.05–2.14 Å
O ×1 at 0.6284 0.5699 0.7820; neighbours 3 Co at 1.90–1.93 Å, 3 Li at 2.05–2.18 Å
O ×1 at 0.0702 0.7062 0.9224; neighbours 1 Mn at 1.94 Å, 2 Co at 1.94 Å, 3 Li at 2.02–2.10 Å
O ×1 at 0.3685 0.4294 0.2156; neighbours 1 Mn at 1.85 Å, 2 Co at 2.00 Å, 3 Li at 2.04–2.21 Å
O ×1 at 0.8084 0.5829 0.3532; neighbours 1 Co at 1.82 Å, 5 Li at 1.87–2.10 Å
O ×1 at 0.2465 0.7339 0.5107; neighbours 2 Co at 1.86–1.90 Å, 4 Li at 1.97–2.14 Å
O ×1 at 0.6803 0.8623 0.6483; neighbours 3 Co at 1.90–1.97 Å, 3 Li at 2.02–2.24 Å
O ×1 at 0.1245 0.0086 0.7880; neighbours 3 Co at 1.90–1.92 Å, 3 Li at 2.06–2.17 Å
O ×1 at 0.5926 0.1697 0.9259; neighbours 2 Mn at 1.88–2.12 Å, 1 Co at 1.96 Å, 3 Li at 2.03–2.12 Å
O ×1 at 0.9289 0.2973 0.0769; neighbours 3 Mn at 1.95–2.00 Å, 3 Li at 2.09–2.32 Å
Volume 114.4 Å³ per formula unit, formation energy -25.81 eV per formula unit